# Crystal structures (computed, machine-learned potential, ±0.05 eV/atom)

PbNb2O6
Space group Cc (No. 9), 180 atoms in the conventional cell
Cell: a = 18.112 Å, b = 17.650 Å, c = 7.761 Å, β = 90.49 °
Nb ×4 at 0.8854 0.8203 0.0131; neighbours 6 O at 1.84–2.25 Å
Nb ×4 at 0.8849 0.8199 0.5089; neighbours 6 O at 1.82–2.27 Å
Nb ×4 at 0.0995 0.8169 0.5061; neighbours 6 O at 1.82–2.31 Å
Nb ×4 at 0.0998 0.8171 0.9917; neighbours 6 O at 1.82–2.29 Å
Nb ×4 at 0.1742 0.6102 0.9926; neighbours 6 O at 1.82–2.21 Å
Nb ×4 at 0.1751 0.6101 0.5060; neighbours 6 O at 1.81–2.20 Å
Nb ×4 at 0.8137 0.6062 0.0078; neighbours 6 O at 1.81–2.16 Å
Nb ×4 at 0.8128 0.6072 0.4980; neighbours 6 O at 1.80–2.19 Å
Nb ×4 at 0.4959 0.4996 0.9914; neighbours 6 O at 1.84–2.14 Å
Nb ×4 at 0.9968 0.5013 0.0218; neighbours 6 O at 1.83–2.12 Å
Pb ×4 at 0.2391 0.2469 0.7537; neighbours 9 O at 2.42–2.90 Å
Pb ×4 at 0.9601 0.6747 0.7665; neighbours 8 O at 2.39–3.06 Å
Pb ×4 at 0.9582 0.6665 0.2701; neighbours 8 O at 2.42–3.01 Å
Pb ×4 at 0.6461 0.4717 0.2485; neighbours 6 O at 2.35–2.79 Å
Pb ×4 at 0.2925 0.4897 0.7521; neighbours 6 O at 2.34–2.93 Å
O ×4 at 0.8942 0.8285 0.2499; neighbours 2 Nb at 1.85–2.02 Å
O ×4 at 0.9013 0.8009 0.7478; neighbours 2 Nb at 1.90–2.11 Å, 1 Pb at 2.47 Å
O ×4 at 0.1254 0.8305 0.2478; neighbours 2 Nb at 2.05–2.08 Å, 2 Pb at 2.47–2.52 Å
O ×4 at 0.1084 0.8024 0.7481; neighbours 2 Nb at 1.90–1.92 Å
O ×4 at 0.0049 0.7851 0.0151; neighbours 2 Nb at 1.82–2.25 Å, 2 Pb at 2.86–3.01 Å
O ×4 at 0.0047 0.7843 0.4799; neighbours 2 Nb at 1.82–2.27 Å, 2 Pb at 2.77–3.06 Å
O ×4 at 0.8686 0.7113 0.0117; neighbours 2 Nb at 1.95–2.11 Å, 2 Pb at 2.62–2.69 Å
O ×4 at 0.8668 0.7120 0.4730; neighbours 2 Nb at 1.95–2.10 Å, 2 Pb at 2.43–2.90 Å
O ×4 at 0.1517 0.7140 0.0239; neighbours 2 Nb at 1.89–2.06 Å, 1 Pb at 2.47 Å
O ×4 at 0.1518 0.7143 0.4715; neighbours 2 Nb at 1.91–2.06 Å, 1 Pb at 2.42 Å
O ×4 at 0.7220 0.6463 0.0115; neighbours 2 Nb at 1.81–2.31 Å, 1 Pb at 2.70 Å
O ×4 at 0.7211 0.6462 0.4846; neighbours 2 Nb at 1.80–2.29 Å, 1 Pb at 2.76 Å
O ×4 at 0.2911 0.6432 0.0248; neighbours 2 Nb at 1.82–2.21 Å, 2 Pb at 2.80–2.93 Å
O ×4 at 0.2913 0.6438 0.4761; neighbours 2 Nb at 1.84–2.20 Å, 2 Pb at 2.75–2.93 Å
O ×4 at 0.2027 0.6063 0.7497; neighbours 2 Nb at 1.95 Å, 1 Pb at 2.62 Å
O ×4 at 0.1892 0.5968 0.2485; neighbours 2 Nb at 2.02 Å, 2 Pb at 2.42–2.90 Å
O ×4 at 0.8232 0.6212 0.7473; neighbours 2 Nb at 1.96–2.05 Å, 2 Pb at 2.66–2.69 Å
O ×4 at 0.8402 0.6026 0.2488; neighbours 2 Nb at 1.93–2.00 Å, 1 Pb at 2.42 Å
O ×4 at 0.9285 0.0764 0.0217; neighbours 2 Nb at 1.84–1.99 Å
O ×4 at 0.9291 0.0779 0.4637; neighbours 2 Nb at 1.84–2.00 Å
O ×4 at 0.9285 0.5787 0.9705; neighbours 2 Nb at 1.88–2.16 Å, 2 Pb at 2.39–2.84 Å
O ×4 at 0.9309 0.5823 0.5256; neighbours 2 Nb at 1.90–2.19 Å, 2 Pb at 2.53 Å
O ×4 at 0.0796 0.5779 0.9653; neighbours 2 Nb at 1.82–2.07 Å
O ×4 at 0.0808 0.5782 0.5292; neighbours 2 Nb at 1.81–2.07 Å
O ×4 at 0.5877 0.5757 0.0139; neighbours 2 Nb at 1.91–2.14 Å, 2 Pb at 2.47–2.79 Å
O ×4 at 0.5880 0.5755 0.4791; neighbours 2 Nb at 1.91–2.13 Å, 2 Pb at 2.48–2.77 Å
O ×4 at 0.2204 0.4999 0.9994; neighbours 2 Nb at 2.11 Å, 2 Pb at 2.34–2.35 Å
O ×4 at 0.7882 0.4997 0.9960; neighbours 2 Nb at 1.94 Å
O ×4 at 0.5170 0.5147 0.7443; neighbours 2 Nb at 1.98–2.01 Å, 1 Pb at 2.35 Å
O ×4 at 0.0036 0.4789 0.7534; neighbours 2 Nb at 1.83–2.12 Å, 1 Pb at 2.70 Å
Volume 124.1 Å³ per formula unit, formation energy -2.509 eV/atom

Na12Zn10Nb2Si3S15O72
Space group P1 (No. 1), 114 atoms in the conventional cell
Cell: a = 8.677 Å, b = 8.777 Å, c = 21.787 Å, α = 89.84 °, β = 89.85 °, γ = 60.54 °
Na: neighbours 6 to 8 O at 2.24–3.05 Å
Nb: neighbours 6 O at 1.78–2.07 Å
Zn: neighbours 4 to 6 O at 1.87–2.32 Å
Si: neighbours 4 O at 1.59–1.77 Å
S: neighbours 4 O at 1.44–1.54 Å
O: neighbours 0 to 1 Si at 1.59–1.77 Å, 0 to 1 Zn at 1.87–2.32 Å, 0 to 3 Na at 2.24–3.05 Å, 0 to 1 S at 1.44–1.54 Å, 0 to 1 Nb at 1.78–2.07 Å
Volume 1444.8 Å³ per formula unit, formation energy -1.966 eV/atom

SmPdAl
Space group Pnma (No. 62), 12 atoms in the conventional cell
Cell: a = 6.987 Å, b = 4.445 Å, c = 7.773 Å
Sm ×4 at 0.5335 0.7500 0.6803; neighbours 6 Pd at 2.86–3.83 Å, 6 Al at 3.09–3.33 Å, 6 Sm at 3.61–4.44 Å
Al ×4 at 0.6432 0.7500 0.0648; neighbours 4 Pd at 2.59–2.69 Å, 6 Sm at 3.09–3.33 Å
Pd ×4 at 0.7773 0.7500 0.3845; neighbours 4 Al at 2.59–2.69 Å, 6 Sm at 2.86–3.83 Å
Volume 60.3 Å³ per formula unit, formation energy -0.882 eV/atom

LiMn2C2O8
Space group P2_1/c (No. 14), 52 atoms in the conventional cell
Cell: a = 6.175 Å, b = 9.245 Å, c = 9.612 Å, β = 110.23 °
Li ×4 at 0.2378 0.0984 0.1758; neighbours 6 O at 1.92–2.20 Å
Mn ×4 at 0.4135 0.1217 0.5517; neighbours 6 O at 1.84–1.97 Å, 1 Mn at 2.82 Å
Mn ×4 at 0.9168 0.1200 0.5622; neighbours 6 O at 1.90–2.30 Å
C ×4 at 0.5679 0.1685 0.8654; neighbours 3 O at 1.21–1.38 Å
C ×4 at 0.0745 0.1654 0.8552; neighbours 3 O at 1.22–1.34 Å
O ×4 at 0.8040 0.9902 0.3998; neighbours 3 Mn at 1.88–1.93 Å
O ×4 at 0.3428 0.0060 0.3836; neighbours 3 Mn at 1.84–2.19 Å, 1 Li at 2.06 Å
O ×4 at 0.0200 0.0391 0.8558; neighbours 1 C at 1.22 Å, 1 Li at 1.98 Å
O ×4 at 0.5828 0.0399 0.8878; neighbours 1 C at 1.21 Å, 1 Li at 1.92 Å
O ×4 at 0.6246 0.2626 0.9835; neighbours 1 C at 1.38 Å, 2 Mn at 1.97–2.02 Å
O ×4 at 0.1588 0.2396 0.9819; neighbours 1 C at 1.34 Å, 2 Mn at 1.96–2.30 Å, 1 Li at 2.19 Å
O ×4 at 0.0487 0.2389 0.7347; neighbours 1 C at 1.30 Å, 1 Mn at 1.92 Å, 1 Li at 2.10 Å
O ×4 at 0.5047 0.2323 0.7367; neighbours 1 C at 1.30 Å, 1 Mn at 1.96 Å, 1 Li at 2.20 Å
Volume 128.7 Å³ per formula unit, formation energy -1.731 eV/atom

Sr2CaTi6N2O11
Space group Cm (No. 8), 44 atoms in the conventional cell
Cell: a = 16.394 Å, b = 3.609 Å, c = 9.901 Å, β = 99.54 °
Sr ×2 at 0.9718 0.5000 0.1897; neighbours 8 O at 2.53–3.08 Å
Sr ×2 at 0.5407 0.0000 0.7034; neighbours 4 O at 2.53–2.63 Å, 2 N at 2.72 Å
Ca ×2 at 0.7708 0.5000 0.0367; neighbours 6 O at 2.22–2.91 Å, 3 N at 2.56–3.02 Å
Ti ×2 at 0.8883 0.0000 0.8785; neighbours 4 O at 1.89–2.03 Å, 1 N at 2.02 Å, 1 Ti at 2.74 Å
Ti ×2 at 0.8218 0.0000 0.6057; neighbours 5 O at 1.89–2.41 Å, 1 N at 2.17 Å, 1 Ti at 2.74 Å
Ti ×2 at 0.7915 0.0000 0.3018; neighbours 5 O at 1.73–2.06 Å
Ti ×2 at 0.7159 0.5000 0.7309; neighbours 2 O at 1.93–2.07 Å, 3 N at 2.02–2.04 Å
Ti ×2 at 0.6612 0.5000 0.4131; neighbours 6 O at 1.73–2.42 Å
Ti ×2 at 0.6039 0.5000 0.0328; neighbours 4 O at 1.79–2.79 Å, 1 N at 1.82 Å
N ×2 at 0.7680 0.0000 0.7913; neighbours 4 Ti at 2.02–2.17 Å, 2 Ca at 3.02 Å
N ×2 at 0.6356 0.5000 0.8654; neighbours 2 Ti at 1.82–2.02 Å, 1 Ca at 2.56 Å, 2 Sr at 2.72 Å
O ×2 at 0.9338 0.0000 0.7153; neighbours 2 Ti at 1.89–1.97 Å, 2 Sr at 2.53 Å
O ×2 at 0.8778 0.0000 0.4288; neighbours 2 Ti at 1.73–2.11 Å
O ×2 at 0.8412 0.0000 0.1447; neighbours 1 Ti at 1.87 Å, 2 Ca at 2.31 Å, 2 Sr at 2.78 Å
O ×2 at 0.8811 0.5000 0.9340; neighbours 2 Ti at 1.90 Å, 1 Ca at 2.22 Å, 1 Sr at 2.71 Å
O ×2 at 0.7882 0.5000 0.5784; neighbours 4 Ti at 1.89–2.42 Å
O ×2 at 0.7483 0.5000 0.2710; neighbours 3 Ti at 1.94–2.16 Å, 1 Ca at 2.41 Å
O ×2 at 0.7027 0.0000 0.4271; neighbours 4 Ti at 1.93–2.41 Å
O ×2 at 0.6410 0.0000 0.0933; neighbours 2 Ti at 1.97 Å, 2 Ca at 2.91 Å, 1 Sr at 3.08 Å
O ×2 at 0.6222 0.5000 0.5849; neighbours 2 Ti at 1.91 Å, 2 Sr at 2.63 Å
O ×2 at 0.5686 0.5000 0.2992; neighbours 2 Ti at 1.73–2.79 Å, 2 Sr at 2.53 Å
O ×2 at 0.9938 0.0000 0.0192; neighbours 2 Ti at 1.79–2.03 Å, 2 Sr at 2.54 Å
Volume 288.8 Å³ per formula unit, formation energy -2.874 eV/atom

LiFeS2O8
Space group P2_1 (No. 4), 24 atoms in the conventional cell
Cell: a = 4.772 Å, b = 8.351 Å, c = 6.695 Å, β = 95.43 °
Li ×2 at 0.3020 0.5270 0.7214; neighbours 5 O at 1.85–2.23 Å
Fe ×2 at 0.2483 0.5001 0.2460; neighbours 6 O at 1.98–2.04 Å
S ×2 at 0.7929 0.6800 0.4884; neighbours 4 O at 1.43–1.49 Å
S ×2 at 0.7112 0.3207 0.0111; neighbours 4 O at 1.43–1.49 Å
O ×2 at 0.0710 0.1418 0.6958; neighbours 1 S at 1.48 Å, 1 Fe at 2.00 Å
O ×2 at 0.4329 0.8593 0.8079; neighbours 1 S at 1.48 Å, 1 Fe at 1.98 Å
O ×2 at 0.4946 0.6258 0.4571; neighbours 1 S at 1.49 Å, 1 Fe at 2.04 Å, 1 Li at 2.23 Å
O ×2 at 0.0092 0.3679 0.0525; neighbours 1 S at 1.48 Å, 1 Fe at 1.98 Å
O ×2 at 0.7953 0.8574 0.5114; neighbours 1 S at 1.49 Å, 1 Fe at 2.04 Å, 1 Li at 2.12 Å
O ×2 at 0.6974 0.1427 0.9901; neighbours 1 S at 1.49 Å, 1 Fe at 2.02 Å, 1 Li at 2.16 Å
O ×2 at 0.9329 0.6071 0.6638; neighbours 1 S at 1.43 Å, 1 Li at 1.89 Å
O ×2 at 0.5836 0.3939 0.8327; neighbours 1 S at 1.43 Å, 1 Li at 1.85 Å
Volume 132.8 Å³ per formula unit, formation energy -1.758 eV/atom

CrTaO4
Space group Cmmm (No. 65), 12 atoms in the conventional cell
Cell: a = 6.445 Å, b = 6.552 Å, c = 3.051 Å
Ta ×2 at 0.0000 0.0000 0.5000; neighbours 6 O at 1.96–1.99 Å
Cr ×2 at 0.5000 0.0000 0.0000; neighbours 6 O at 1.98 Å
O ×4 at 0.5000 0.3047 0.0000; neighbours 2 Ta at 1.99 Å, 1 Cr at 2.00 Å
O ×4 at 0.6964 0.0000 0.5000; neighbours 1 Ta at 1.96 Å, 2 Cr at 1.98 Å
Volume 64.4 Å³ per formula unit, formation energy -2.770 eV/atom

Sr3Mo2N4
Space group C2/c (No. 15), 36 atoms in the conventional cell
Cell: a = 11.604 Å, b = 8.791 Å, c = 5.704 Å, β = 91.87 °
Sr ×8 at 0.6164 0.3691 0.5287; neighbours 6 N at 2.68–2.93 Å
Sr ×4 at 0.5000 0.1030 0.2500; neighbours 6 N at 2.65–2.79 Å
Mo ×8 at 0.2993 0.8733 0.0884; neighbours 4 N at 1.95–2.09 Å, 1 Mo at 2.64 Å
N ×8 at 0.6244 0.3261 0.0204; neighbours 2 Mo at 2.07–2.09 Å, 5 Sr at 2.68–2.93 Å
N ×8 at 0.3330 0.9320 0.4135; neighbours 2 Mo at 1.95–2.03 Å, 4 Sr at 2.65–2.73 Å
Volume 145.4 Å³ per formula unit, formation energy -0.454 eV/atom

C2HO2
Space group Cm (No. 8), 20 atoms in the conventional cell
Cell: a = 8.675 Å, b = 5.101 Å, c = 6.131 Å, β = 135.01 °
H ×2 at 0.0255 0.5000 0.4875; neighbours 1 O at 1.01 Å
H ×2 at 0.5369 0.5000 0.5695; neighbours 1 O at 1.01 Å
C ×2 at 0.6593 0.0000 0.0955; neighbours 1 O at 1.23 Å, 2 C at 1.46–1.50 Å
C ×2 at 0.0574 0.5000 0.2083; neighbours 1 O at 1.29 Å, 2 C at 1.40–1.46 Å
C ×2 at 0.4347 0.0000 0.7731; neighbours 1 O at 1.23 Å, 2 C at 1.46–1.50 Å
C ×2 at 0.8474 0.5000 0.9071; neighbours 1 O at 1.29 Å, 2 C at 1.40–1.46 Å
O ×2 at 0.8453 0.0000 0.2088; neighbours 1 C at 1.23 Å
O ×2 at 0.3571 0.0000 0.5113; neighbours 1 C at 1.23 Å
O ×2 at 0.1409 0.5000 0.4855; neighbours 1 H at 1.01 Å, 1 C at 1.29 Å
O ×2 at 0.6555 0.5000 0.8024; neighbours 1 H at 1.01 Å, 1 C at 1.29 Å
Volume 47.9 Å³ per formula unit, formation energy -0.657 eV/atom

MoRhBi
Space group F-43m (No. 216), 12 atoms in the conventional cell
Cell: a = 6.262 Å
Bi ×4 at 0.0000 0.0000 0.5000; neighbours 4 Mo at 2.71 Å, 6 Rh at 3.13 Å
Mo ×4 at 0.2500 0.7500 0.7500; neighbours 4 Rh at 2.71 Å, 4 Bi at 2.71 Å
Rh ×4 at 0.5000 0.0000 0.5000; neighbours 4 Mo at 2.71 Å, 6 Bi at 3.13 Å
Volume 61.4 Å³ per formula unit, formation energy 0.592 eV/atom